Relaxed crystal structures (calculated, ±0.7 kcal/mol per atom)

ZnSn4O9
Space group P-1 (No. 2), 28 atoms in the conventional cell
Cell: a = 5.098 Å, b = 7.893 Å, c = 8.041 Å, α = 87.27 °, β = 84.26 °, γ = 84.67 °
Zn ×2; neighbours 5 O at 2.03–2.17 Å
Sn ×2; neighbours 6 O at 1.98–2.12 Å
Sn ×2; neighbours 7 O at 2.00–2.22 Å
Sn ×2; neighbours 7 O at 2.07–2.19 Å
Sn ×2; neighbours 7 O at 2.08–2.19 Å
O ×2; neighbours 4 Sn at 2.12–2.19 Å
O ×2; neighbours 3 Sn at 2.11–2.15 Å
O ×2; neighbours 3 Sn at 1.99–2.14 Å
O ×2; neighbours 3 Sn at 2.09–2.22 Å, 1 Zn at 2.17 Å
O ×2; neighbours 2 Sn at 1.98 Å, 1 Zn at 2.04 Å
O ×2; neighbours 1 Zn at 2.05 Å, 3 Sn at 2.06–2.18 Å
O ×2; neighbours 1 Zn at 2.03 Å, 3 Sn at 2.08–2.17 Å
O ×2; neighbours 3 Sn at 2.00–2.17 Å
O ×2; neighbours 1 Zn at 2.10 Å, 3 Sn at 2.12–2.16 Å
Volume 160.1 Å³ per formula unit, formation energy −575 kcal/mol

ZnSnO2
Space group P-1 (No. 2), 16 atoms in the conventional cell
Cell: a = 3.366 Å, b = 8.149 Å, c = 9.135 Å, α = 89.58 °, β = 79.53 °, γ = 79.16 °
Zn ×2; neighbours 4 O at 1.97–2.02 Å
Zn ×2; neighbours 4 O at 1.93–2.01 Å
Sn ×2; neighbours 3 O at 2.11–2.17 Å
Sn ×2; neighbours 4 O at 2.10–2.45 Å
O ×2; neighbours 1 Zn at 1.97 Å, 2 Sn at 2.11 Å
O ×2; neighbours 2 Zn at 1.99 Å, 2 Sn at 2.10–2.45 Å
O ×2; neighbours 3 Zn at 1.93–2.00 Å, 1 Sn at 2.17 Å
O ×2; neighbours 2 Zn at 2.01 Å, 2 Sn at 2.19–2.23 Å
Volume 60.5 Å³ per formula unit, formation energy −141 kcal/mol

Relaxed crystal structures (±3 kJ/mol per atom)

### ZnSn2O4
Space group Imma (No. 74), 28 atoms in the conventional cell
Cell: a = 6.202 Å, b = 7.187 Å, c = 8.560 Å
Zn ×4 at 0.0000 0.0000 0.5000; neighbours 6 O at 2.04–2.33 Å
Sn ×4 at 0.5000 0.2500 0.3512; neighbours 4 O at 2.12–2.45 Å
Sn ×4 at 0.2500 0.2500 0.7500; neighbours 6 O at 2.04–2.07 Å
O ×8 at 0.7611 0.7500 0.4885; neighbours 2 Sn at 2.04–2.12 Å, 2 Zn at 2.33 Å
O ×8 at 0.0000 0.9397 0.2667; neighbours 1 Zn at 2.04 Å, 3 Sn at 2.07–2.45 Å
Volume 95.4 Å³ per formula unit, formation energy -1100 kJ/mol

### ZnSnO3
Space group Amm2 (No. 38), 10 atoms in the conventional cell
Cell: a = 3.356 Å, b = 3.952 Å, c = 9.986 Å
Zn ×2 at 0.0000 0.0000 0.6629; neighbours 6 O at 2.03–2.28 Å
Sn ×2 at 0.5000 0.5000 0.4700; neighbours 5 O at 1.93–2.02 Å
O ×2 at 0.0000 0.5000 0.5823; neighbours 2 Sn at 2.02 Å, 2 Zn at 2.13 Å
O ×2 at 0.5000 0.5000 0.2767; neighbours 1 Sn at 1.93 Å, 2 Zn at 2.03 Å
O ×2 at 0.5000 0.0000 0.5080; neighbours 2 Sn at 2.01 Å, 2 Zn at 2.28 Å
Volume 66.2 Å³ per formula unit, formation energy -831 kJ/mol

### Zn2Sn2O5
Space group P1 (No. 1), 18 atoms in the conventional cell
Cell: a = 3.246 Å, b = 6.351 Å, c = 11.795 Å, α = 84.45 °, β = 82.17 °, γ = 89.87 °
Zn ×1 at 0.3130 0.1845 0.8781; neighbours 4 O at 1.98–2.12 Å
Zn ×1 at 0.4223 0.5899 0.6496; neighbours 4 O at 1.99–2.02 Å
Zn ×1 at 0.6983 0.8692 0.1060; neighbours 5 O at 2.07–2.18 Å
Zn ×1 at 0.5657 0.1102 0.3700; neighbours 4 O at 1.92–2.00 Å
Sn ×1 at 0.1920 0.3390 0.1162; neighbours 6 O at 2.02–2.11 Å
Sn ×1 at 0.0872 0.6495 0.3292; neighbours 3 O at 2.10–2.12 Å
Sn ×1 at 0.9376 0.0987 0.6247; neighbours 5 O at 1.98–2.07 Å
Sn ×1 at 0.8045 0.6687 0.8872; neighbours 5 O at 2.09–2.90 Å
O ×1 at 0.1760 0.6462 0.1476; neighbours 2 Sn at 2.02–2.12 Å, 2 Zn at 2.17 Å
O ×1 at 0.0227 0.0696 0.4573; neighbours 2 Zn at 1.92 Å, 1 Sn at 1.98 Å
O ×1 at 0.9210 0.7709 0.6507; neighbours 2 Zn at 1.99 Å, 2 Sn at 2.07–2.78 Å
O ×1 at 0.7480 0.3954 0.0026; neighbours 3 Sn at 2.09 Å
O ×1 at 0.4466 0.2897 0.6054; neighbours 1 Zn at 2.02 Å, 2 Sn at 2.02 Å
O ×1 at 0.3390 0.5107 0.8191; neighbours 2 Zn at 2.00–2.12 Å, 2 Sn at 2.10 Å
O ×1 at 0.2262 0.0544 0.0498; neighbours 1 Sn at 2.03 Å, 3 Zn at 2.07–2.09 Å
O ×1 at 0.6372 0.2921 0.2273; neighbours 1 Zn at 1.93 Å, 2 Sn at 2.08 Å
O ×1 at 0.8549 0.1100 0.7943; neighbours 2 Zn at 1.98 Å, 2 Sn at 1.99–2.90 Å
O ×1 at 0.6080 0.8511 0.2850; neighbours 2 Zn at 2.00–2.08 Å, 2 Sn at 2.10 Å
Volume 119.9 Å³ per formula unit, formation energy -1440 kJ/mol

### ZnSnO3
Space group Pnma (No. 62), 20 atoms in the conventional cell
Cell: a = 5.302 Å, b = 7.752 Å, c = 5.261 Å
Zn ×4 at 0.5310 0.7500 0.5063; neighbours 4 O at 2.00–2.11 Å
Sn ×4 at 0.5000 0.5000 0.0000; neighbours 6 O at 2.02–2.10 Å
O ×4 at 0.0895 0.2500 0.3742; neighbours 2 Zn at 2.04–2.11 Å, 2 Sn at 2.10 Å
O ×8 at 0.8263 0.9308 0.1694; neighbours 1 Zn at 2.00 Å, 2 Sn at 2.02–2.04 Å
Volume 54.1 Å³ per formula unit, formation energy -899 kJ/mol